Bond lengths by coordination number (computed)

bond   neighbours  average length, median (Å)  average length, middle 80% (Å)  crystals  example
Cr–Br  6           2.51                        2.49–2.71                       5         Hg6CrAs4Br7


Er–I: neighbours 5; average length, median 3.16 Å; average length, middle 80% 3.10–3.24 Å; crystals 8; example Er4I5. Er–I: neighbours 6; average length, median 3.00 Å; average length, middle 80% 2.99–3.02 Å; crystals 6; example CsCo2Er13I24.


| bond | neighbours | average length, median (Å) | average length, middle 80% (Å) | crystals | example |
| --- | --- | --- | --- | --- | --- |
| Fe–Cl | 4 | 2.20 | 2.19–2.30 | 27 | FeH24C8N2Cl4 |
| Fe–Cl | 6 | 2.47 | 2.38–2.49 | 30 | RbFeCl3 |


bond	neighbours	average length, median (Å)	average length, middle 80% (Å)	crystals	example
H–Se	1	1.48	1.47–1.49	5	H2Se


bond,neighbours,"average length, median (Å)","average length, middle 80% (Å)",crystals,example
Co–I,4,2.60,2.59–2.61,7,CoH12C2N2I4


bond,neighbours,"average length, median (Å)","average length, middle 80% (Å)",crystals,example
Lu–N,6,2.30,2.28–2.37,5,LuN